# Relaxed crystal structures (calculated, machine-learned potential, ±3 kJ/mol per atom)

### Mg2NiNb2O8
Space group C2/c (No. 15), 52 atoms in the conventional cell
Cell: a = 18.655 Å, b = 5.889 Å, c = 5.107 Å, β = 90.32 °
Mg ×8 at 0.2716 0.8570 0.7467
Nb ×8 at 0.1141 0.8322 0.7526
Ni ×4 at 0.5000 0.8548 0.7500
O ×8 at 0.0685 0.8858 0.4156
O ×8 at 0.0581 0.6223 0.9133
O ×8 at 0.1859 0.8985 0.0433
O ×8 at 0.1903 0.3558 0.1161
Volume 140.3 Å³ per formula unit, formation energy -3408 kJ/mol

---

### Mg14NiNbO16
Space group Pmmm (No. 47), 32 atoms in the conventional cell
Cell: a = 4.230 Å, b = 8.437 Å, c = 8.442 Å
Mg ×1 at 0.0000 0.0000 0.5000
Mg ×1 at 0.0000 0.0000 0.0000
Mg ×2 at 0.5000 0.5000 0.7414
Mg ×2 at 0.5000 0.0000 0.7486
Mg ×2 at 0.5000 0.7485 0.5000
Mg ×2 at 0.5000 0.7554 0.0000
Mg ×4 at 0.0000 0.7517 0.7458
Nb ×1 at 0.0000 0.5000 0.0000
Ni ×1 at 0.0000 0.5000 0.5000
O ×2 at 0.0000 0.7551 0.5000
O ×2 at 0.0000 0.7613 0.0000
O ×4 at 0.5000 0.7490 0.7505
O ×1 at 0.5000 0.5000 0.5000
O ×1 at 0.5000 0.5000 0.0000
O ×1 at 0.5000 0.0000 0.5000
O ×1 at 0.5000 0.0000 0.0000
O ×2 at 0.0000 0.5000 0.7412
O ×2 at 0.0000 0.0000 0.7490
Volume 301.3 Å³ per formula unit, formation energy -8801 kJ/mol

---

### Mg14NiNbO16
Space group P4/mmm (No. 123), 32 atoms in the conventional cell
Cell: a = 8.440 Å, c = 4.229 Å
Mg ×2 at 0.5000 0.0000 0.0000
Mg ×4 at 0.5000 0.7472 0.5000
Mg ×4 at 0.0000 0.7438 0.5000
Mg ×4 at 0.7459 0.7459 0.0000
Nb ×1 at 0.0000 0.0000 0.0000
Ni ×1 at 0.5000 0.5000 0.0000
O ×4 at 0.7514 0.5000 0.0000
O ×4 at 0.7390 0.0000 0.0000
O ×4 at 0.7504 0.7504 0.5000
O ×1 at 0.5000 0.5000 0.5000
O ×2 at 0.5000 0.0000 0.5000
O ×1 at 0.0000 0.0000 0.5000
Volume 301.2 Å³ per formula unit, formation energy -8807 kJ/mol
Same arrangement of atoms: KMg14YO16, Mg14CdFeO16, Mg14TiVO16, SrMg14VO16

---

### MgNb4O10
Space group Pm (No. 6), 15 atoms in the conventional cell
Cell: a = 6.677 Å, b = 3.933 Å, c = 7.079 Å, β = 93.38 °
Mg ×1 at 0.9780 0.0000 0.4050
Nb ×1 at 0.8090 0.5000 0.0763
Nb ×1 at 0.3010 0.5000 0.2913
Nb ×1 at 0.7058 0.0000 0.7177
Nb ×1 at 0.1853 0.0000 0.9140
O ×1 at 0.8643 0.0000 0.0324
O ×1 at 0.5622 0.5000 0.1680
O ×1 at 0.2453 0.0000 0.2226
O ×1 at 0.9908 0.5000 0.3205
O ×1 at 0.3632 0.5000 0.5306
O ×1 at 0.6886 0.0000 0.4687
O ×1 at 0.0199 0.0000 0.6904
O ×1 at 0.7344 0.5000 0.7913
O ×1 at 0.4360 0.0000 0.8356
O ×1 at 0.1440 0.5000 0.9774
Volume 185.5 Å³ per formula unit, formation energy -3931 kJ/mol

---

### MgNb4O10
Space group P-1 (No. 2), 15 atoms in the conventional cell
Cell: a = 5.131 Å, b = 5.454 Å, c = 7.272 Å, α = 105.28 °, β = 110.44 °, γ = 91.45 °
Mg ×1 at 0.0000 0.0000 0.5000
Nb ×2 at 0.1344 0.6867 0.7673
Nb ×2 at 0.4162 0.8083 0.3162
O ×2 at 0.1245 0.6423 0.3891
O ×2 at 0.7510 0.8469 0.5983
O ×2 at 0.8683 0.2401 0.9783
O ×2 at 0.5566 0.4724 0.2171
O ×2 at 0.3152 0.0059 0.7525
Volume 182.4 Å³ per formula unit, formation energy -3928 kJ/mol

---

### MgNb2O5
Space group Pm (No. 6), 8 atoms in the conventional cell
Cell: a = 3.880 Å, b = 3.896 Å, c = 6.522 Å, β = 94.50 °
Mg ×1 at 0.2563 0.0000 0.9435
Nb ×1 at 0.2588 0.5000 0.3007
Nb ×1 at 0.7935 0.5000 0.7056
O ×1 at 0.2707 0.0000 0.2555
O ×1 at 0.7351 0.0000 0.8052
O ×1 at 0.1394 0.5000 0.9873
O ×1 at 0.2791 0.5000 0.6147
O ×1 at 0.7671 0.5000 0.3875
Volume 98.3 Å³ per formula unit, formation energy -1999 kJ/mol